## Relaxed crystal structures (calculated, from a machine-learned potential, ±3 kJ/mol per atom)

MgMo3WTe4Se2S2
Space group P1 (No. 1), 13 atoms in the conventional cell
Cell: a = 3.364 Å, b = 3.364 Å, c = 38.953 Å, α = 88.82 °, β = 88.25 °, γ = 60.00 °
Mg ×1 at 0.0222 0.5291 0.5507
Te ×1 at 0.4282 0.8803 0.3252
Te ×1 at 0.9596 0.5189 0.7258
Te ×1 at 0.4580 0.8883 0.2293
Te ×1 at 0.9894 0.5268 0.6303
Mo ×1 at 0.4934 0.9007 0.1033
Mo ×1 at 0.3947 0.8693 0.4447
Mo ×1 at 0.6412 0.1895 0.6780
W ×1 at 0.1098 0.5510 0.2772
Se ×1 at 0.1732 0.5709 0.0613
Se ×1 at 0.1470 0.5639 0.1454
S ×1 at 0.0732 0.5391 0.4066
S ×1 at 0.0494 0.5328 0.4829
Volume 381.6 Å³ per formula unit, formation energy -534 kJ/mol

MgMoW3Te2Se4S2
Space group Cm (No. 8), 26 atoms in the conventional cell
Cell: a = 5.715 Å, b = 3.299 Å, c = 39.870 Å, β = 92.75 °
Mg ×2 at 0.5820 0.5000 0.6168
Te ×2 at 0.5288 0.0000 0.9505
Te ×2 at 0.4971 0.0000 0.8558
Mo ×2 at 0.6797 0.5000 0.9032
W ×2 at 0.7134 0.0000 0.5103
W ×2 at 0.4532 0.0000 0.7313
W ×2 at 0.4975 0.5000 0.3532
Se ×2 at 0.6058 0.5000 0.6895
Se ×2 at 0.6503 0.0000 0.3115
Se ×2 at 0.6339 0.5000 0.7732
Se ×2 at 0.6782 0.0000 0.3950
S ×2 at 0.5595 0.5000 0.5484
S ×2 at 0.5340 0.5000 0.4723
Volume 375.5 Å³ per formula unit, formation energy -631 kJ/mol

MgMo2W2Te4Se2S2
Space group P1 (No. 1), 13 atoms in the conventional cell
Cell: a = 3.367 Å, b = 3.367 Å, c = 39.497 Å, α = 87.66 °, β = 87.62 °, γ = 60.00 °
Mg ×1 at 0.8447 0.6233 0.6175
Te ×1 at 0.2742 0.0625 0.3008
Te ×1 at 0.3918 0.1884 0.9513
Te ×1 at 0.4230 0.2179 0.8572
Te ×1 at 0.2432 0.0328 0.3953
Mo ×1 at 0.7407 0.5365 0.9043
Mo ×1 at 0.2094 0.9917 0.5131
W ×1 at 0.4726 0.2534 0.7324
W ×1 at 0.9254 0.7143 0.3480
Se ×1 at 0.8197 0.5998 0.6908
Se ×1 at 0.7922 0.5737 0.7740
S ×1 at 0.8638 0.6465 0.5508
S ×1 at 0.8884 0.6702 0.4755
Volume 387.3 Å³ per formula unit, formation energy -494 kJ/mol

MgMo3WTe4Se2S2
Space group P1 (No. 1), 13 atoms in the conventional cell
Cell: a = 3.352 Å, b = 3.352 Å, c = 39.666 Å, α = 88.24 °, β = 88.94 °, γ = 60.00 °
Mg ×1 at 0.4616 0.9844 0.4504
Te ×1 at 0.1229 0.5712 0.6749
Te ×1 at 0.4719 0.0408 0.2783
Te ×1 at 0.1183 0.5393 0.7690
Te ×1 at 0.4671 0.0090 0.3724
Mo ×1 at 0.1114 0.4976 0.8926
Mo ×1 at 0.4539 0.8885 0.7219
Mo ×1 at 0.8028 0.3582 0.3254
W ×1 at 0.1244 0.6145 0.5564
Se ×1 at 0.4426 0.8168 0.9339
Se ×1 at 0.4468 0.8449 0.8512
S ×1 at 0.4558 0.9351 0.5941
S ×1 at 0.4596 0.9606 0.5186
Volume 385.9 Å³ per formula unit, formation energy -563 kJ/mol

MgMo2W2Te4Se2S2
Space group P1 (No. 1), 13 atoms in the conventional cell
Cell: a = 3.364 Å, b = 3.363 Å, c = 38.798 Å, α = 90.76 °, β = 91.09 °, γ = 120.00 °
Mg ×1 at 0.4430 0.2285 0.7958
Te ×1 at 0.2569 0.0642 0.3070
Te ×1 at 0.5170 0.2972 0.9719
Te ×1 at 0.4793 0.2637 0.8759
Te ×1 at 0.2947 0.0977 0.4032
Mo ×1 at 0.1648 0.6138 0.9239
Mo ×1 at 0.7347 0.8554 0.6894
W ×1 at 0.3437 0.1376 0.5302
W ×1 at 0.6091 0.7476 0.3550
Se ×1 at 0.6936 0.8190 0.5726
Se ×1 at 0.6604 0.7895 0.4879
S ×1 at 0.3863 0.1753 0.6510
S ×1 at 0.4165 0.2021 0.7277
Volume 379.9 Å³ per formula unit, formation energy -494 kJ/mol

MgMo2WTe2Se2S2
Space group Cm (No. 8), 20 atoms in the conventional cell
Cell: a = 5.753 Å, b = 3.322 Å, c = 33.140 Å, β = 94.13 °
Mg ×2 at 0.7264 0.0000 0.2285
Te ×2 at 0.1770 0.0000 0.5123
Te ×2 at 0.2243 0.0000 0.6262
Mo ×2 at 0.8408 0.5000 0.1031
Mo ×2 at 0.1155 0.0000 0.3639
W ×2 at 0.8673 0.0000 0.5693
Se ×2 at 0.8029 0.0000 0.4139
Se ×2 at 0.7614 0.0000 0.3139
S ×2 at 0.6553 0.0000 0.0577
S ×2 at 0.6930 0.0000 0.1486
Volume 315.8 Å³ per formula unit, formation energy -458 kJ/mol